Crystal structures (computed, machine-learned potential, ±0.05 eV/atom)

### CeRh
Space group Cmcm (No. 63), 8 atoms in the conventional cell
Cell: a = 3.824 Å, b = 11.028 Å, c = 4.151 Å
Ce ×4 at 0.5000 0.6375 0.2500; neighbours 7 Rh at 2.86–3.18 Å, 10 Ce at 3.68–4.15 Å
Rh ×4 at 0.5000 0.9070 0.2500; neighbours 7 Ce at 2.86–3.18 Å, 2 Rh at 2.92 Å
Volume 43.8 Å³ per formula unit, formation energy -0.758 eV/atom

---

### Cs3Sb2Br9
Space group P-3m1 (No. 164), 14 atoms in the conventional cell
Cell: a = 7.793 Å, c = 9.585 Å
Cs ×2 at 0.6667 0.3333 0.1723; neighbours 12 Br at 3.86–3.90 Å
Cs ×1 at 0.0000 0.0000 0.5000; neighbours 12 Br at 3.90–3.99 Å
Sb ×2 at 0.6667 0.3333 0.6929; neighbours 6 Br at 2.64–2.91 Å
Br ×6 at 0.6632 0.8316 0.1583; neighbours 1 Sb at 2.64 Å, 4 Cs at 3.87–3.99 Å
Br ×3 at 0.5000 0.0000 0.5000; neighbours 2 Sb at 2.91 Å, 4 Cs at 3.86–3.90 Å
Volume 504.1 Å³ per formula unit, formation energy -1.330 eV/atom
Same arrangement of atoms: Cs3Fe2Cl9, Cs3Tl2Br9, Cs3Bi2Br9, Cs3Bi2Cl9

---

### MgLu6WO12
Space group P-1 (No. 2), 20 atoms in the conventional cell
Cell: a = 6.382 Å, b = 6.386 Å, c = 6.410 Å, α = 93.40 °, β = 92.92 °, γ = 92.89 °
Lu ×2 at 0.9208 0.4370 0.7354; neighbours 6 O at 2.18–2.34 Å
Lu ×2 at 0.5636 0.2635 0.0781; neighbours 6 O at 2.18–2.35 Å
Lu ×2 at 0.7377 0.9216 0.4380; neighbours 6 O at 2.18–2.32 Å
Mg ×1 at 0.5000 0.5000 0.5000; neighbours 6 O at 2.06–2.07 Å
W ×1 at 0.0000 0.0000 0.0000; neighbours 6 O at 2.04–2.09 Å
O ×2 at 0.9231 0.3024 0.0672; neighbours 1 W at 2.04 Å, 3 Lu at 2.19–2.34 Å
O ×2 at 0.9307 0.0827 0.6943; neighbours 1 W at 2.09 Å, 3 Lu at 2.18–2.32 Å
O ×2 at 0.8083 0.5912 0.4586; neighbours 1 Mg at 2.06 Å, 3 Lu at 2.19 Å
O ×2 at 0.6994 0.9282 0.0776; neighbours 1 W at 2.04 Å, 3 Lu at 2.19–2.35 Å
O ×2 at 0.5402 0.1895 0.4042; neighbours 1 Mg at 2.07 Å, 3 Lu at 2.18 Å
O ×2 at 0.5917 0.4580 0.8092; neighbours 1 Mg at 2.07 Å, 3 Lu at 2.18 Å
Volume 260.1 Å³ per formula unit, formation energy -3.537 eV/atom

---

### Co2La2O5
Space group Ima2 (No. 46), 36 atoms in the conventional cell
Cell: a = 15.749 Å, b = 5.717 Å, c = 5.401 Å
La ×8 at 0.8900 0.5194 0.4963; neighbours 8 O at 2.37–2.94 Å
Co ×4 at 0.5000 0.0000 0.4897; neighbours 6 O at 1.98–2.25 Å
Co ×4 at 0.7500 0.4399 0.0328; neighbours 4 O at 1.93–2.04 Å
O ×8 at 0.5148 0.2545 0.2446; neighbours 2 Co at 1.98 Å, 4 La at 2.53–2.73 Å
O ×8 at 0.8600 0.5751 0.9631; neighbours 2 Co at 1.93–2.25 Å, 3 La at 2.37–2.94 Å
O ×4 at 0.7500 0.3885 0.4057; neighbours 2 Co at 2.00–2.04 Å, 2 La at 2.38 Å
Volume 121.6 Å³ per formula unit, formation energy -2.579 eV/atom


LaPt2Ge2
Space group P4/nmm (No. 129), 10 atoms in the conventional cell, origin choice 2
Cell: a = 4.359 Å, c = 9.954 Å
La ×2 at 0.7500 0.7500 0.2540
Ge ×2 at 0.2500 0.7500 0.5000
Ge ×2 at 0.2500 0.2500 0.1304
Pt ×2 at 0.7500 0.2500 0.0000
Pt ×2 at 0.7500 0.7500 0.6215
Volume 94.6 Å³ per formula unit, formation energy -0.996 eV/atom

---

Cu8SiS6
Space group Pmn2_1 (No. 31), 30 atoms in the conventional cell
Cell: a = 6.964 Å, b = 6.861 Å, c = 9.666 Å
Cu ×2 at 0.0000 0.2720 0.5221
Cu ×2 at 0.5000 0.6114 0.4685
Cu ×4 at 0.1999 0.8509 0.8462
Cu ×4 at 0.2040 0.8915 0.1459
Cu ×4 at 0.2064 0.4729 0.7384
Si ×2 at 0.0000 0.7516 0.4890
S ×2 at 0.5000 0.7875 0.2540
S ×2 at 0.5000 0.4921 0.8580
S ×2 at 0.5000 0.0012 0.8573
S ×4 at 0.2477 0.2440 0.1087
S ×2 at 0.0000 0.7239 0.0018
Volume 230.9 Å³ per formula unit, formation energy -0.425 eV/atom

---

Mg14CoBO16
Space group Cm (No. 8), 64 atoms in the conventional cell
Cell: a = 11.969 Å, b = 11.922 Å, c = 4.174 Å, β = 90.56 °
Mg ×4 at 0.2536 0.2428 0.9999
Mg ×4 at 0.6204 0.6227 0.5015
Mg ×4 at 0.3769 0.3762 0.5015
Mg ×4 at 0.3736 0.8761 0.5079
Mg ×4 at 0.6260 0.1294 0.4826
Mg ×4 at 0.4917 0.7487 0.0004
Mg ×2 at 0.7667 0.0000 0.0029
Mg ×2 at 0.2527 0.0000 0.0052
Co ×2 at 0.0027 0.0000 0.0014
B ×2 at 0.5608 0.0000 0.8870
O ×4 at 0.8650 0.1322 0.0011
O ×4 at 0.6089 0.8996 0.9966
O ×4 at 0.6263 0.3617 0.0014
O ×4 at 0.3704 0.1280 0.0097
O ×4 at 0.4990 0.7544 0.5001
O ×2 at 0.7467 0.0000 0.5002
O ×2 at 0.2500 0.0000 0.5051
O ×2 at 0.9972 0.0000 0.5012
O ×4 at 0.7456 0.7541 0.5002
O ×2 at 0.5089 0.0000 0.5910
Volume 297.8 Å³ per formula unit, formation energy -2.864 eV/atom

---

Lu3Co
Space group Pnma (No. 62), 16 atoms in the conventional cell
Cell: a = 6.896 Å, b = 8.938 Å, c = 6.146 Å
Lu ×8 at 0.1774 0.0631 0.8249
Lu ×4 at 0.0392 0.2500 0.3722
Co ×4 at 0.3895 0.2500 0.5357
Volume 94.7 Å³ per formula unit, formation energy -0.165 eV/atom